Relaxed crystal structures (calculated, ±0.05 eV/atom)

### Ba14Fe4U2S25O
Space group P4bm (No. 100), 92 atoms in the conventional cell
Cell: a = 15.899 Å, c = 9.543 Å
Ba ×2 at 0.0000 0.5000 0.7797; neighbours 10 S at 3.24–3.51 Å
Ba ×2 at 0.0000 0.5000 0.2164; neighbours 10 S at 3.26–3.53 Å
Ba ×4 at 0.2017 0.7017 0.0008; neighbours 8 S at 3.06–3.23 Å
Ba ×4 at 0.7372 0.2372 0.4978; neighbours 8 S at 3.05–3.54 Å
Ba ×8 at 0.0118 0.2109 0.7542; neighbours 9 S at 3.13–3.50 Å
Ba ×8 at 0.9888 0.7803 0.2482; neighbours 8 S at 3.11–3.38 Å, 1 O at 3.50 Å
U ×2 at 0.0000 0.0000 0.0275; neighbours 1 O at 2.14 Å, 5 S at 2.59–2.65 Å
U ×2 at 0.5000 0.5000 0.4738; neighbours 1 O at 2.12 Å, 5 S at 2.60–2.64 Å
Fe ×4 at 0.1024 0.6024 0.5012; neighbours 4 S at 2.21–2.31 Å
Fe ×4 at 0.6363 0.1363 0.9973; neighbours 4 S at 2.25 Å
S ×4 at 0.1526 0.6526 0.7008; neighbours 1 Fe at 2.21 Å, 5 Ba at 3.07–3.51 Å
S ×4 at 0.8498 0.3498 0.2978; neighbours 1 Fe at 2.22 Å, 5 Ba at 3.06–3.47 Å
S ×8 at 0.3431 0.0035 0.9960; neighbours 1 Fe at 2.25 Å, 5 Ba at 3.11–3.26 Å
S ×8 at 0.1209 0.1099 0.4875; neighbours 1 U at 2.60 Å, 5 Ba at 3.06–3.50 Å
S ×8 at 0.0395 0.3651 0.5029; neighbours 1 S at 2.15 Å, 1 Fe at 2.31 Å, 5 Ba at 3.38–3.54 Å
S ×4 at 0.6881 0.1881 0.7961; neighbours 1 Fe at 2.25 Å, 4 Ba at 3.05–3.25 Å
S ×4 at 0.3144 0.8144 0.2021; neighbours 1 Fe at 2.25 Å, 4 Ba at 3.05–3.19 Å
S ×8 at 0.1227 0.1070 0.0136; neighbours 1 U at 2.59 Å, 5 Ba at 3.17–3.46 Å
S ×2 at 0.0000 0.0000 0.7501; neighbours 2 U at 2.64 Å, 4 Ba at 3.36 Å
O ×2 at 0.0000 0.0000 0.2513; neighbours 2 U at 2.12 Å, 4 Ba at 3.50 Å
Volume 1206.2 Å³ per formula unit, formation energy -1.964 eV/atom

### Co6OF11
Space group P1 (No. 1), 18 atoms in the conventional cell
Cell: a = 4.647 Å, b = 5.612 Å, c = 7.826 Å, α = 87.76 °, β = 89.42 °, γ = 89.16 °
Co ×1 at 0.5258 0.4817 0.9908; neighbours 1 O at 1.73 Å, 5 F at 2.02–2.05 Å
Co ×1 at 0.4983 0.8349 0.6667; neighbours 6 F at 1.97–2.06 Å
Co ×1 at 0.4994 0.1675 0.3345; neighbours 6 F at 1.99–2.07 Å
Co ×1 at 0.0078 0.6639 0.3293; neighbours 6 F at 2.00–2.07 Å
Co ×1 at 0.9865 0.3376 0.6749; neighbours 1 O at 2.01 Å, 5 F at 2.02–2.07 Å
Co ×1 at 0.9953 0.0052 0.9990; neighbours 5 F at 2.02–2.11 Å, 1 O at 2.02 Å
O ×1 at 0.7896 0.3008 0.9034; neighbours 3 Co at 1.73–2.02 Å
F ×1 at 0.8030 0.6342 0.5635; neighbours 3 Co at 1.98–2.06 Å
F ×1 at 0.8093 0.9645 0.2325; neighbours 3 Co at 2.00–2.03 Å
F ×1 at 0.6903 0.4708 0.2306; neighbours 3 Co at 2.02–2.07 Å
F ×1 at 0.6928 0.7935 0.9020; neighbours 3 Co at 2.02–2.06 Å
F ×1 at 0.6954 0.1312 0.5648; neighbours 3 Co at 2.02–2.04 Å
F ×1 at 0.3056 0.8674 0.4325; neighbours 3 Co at 2.00–2.05 Å
F ×1 at 0.3009 0.5374 0.7723; neighbours 3 Co at 2.02–2.06 Å
F ×1 at 0.3001 0.2101 0.1026; neighbours 3 Co at 2.03–2.05 Å
F ×1 at 0.1946 0.0363 0.7677; neighbours 3 Co at 1.97–2.05 Å
F ×1 at 0.2128 0.6956 0.0935; neighbours 3 Co at 2.05–2.11 Å
F ×1 at 0.1926 0.3674 0.4394; neighbours 3 Co at 1.99–2.07 Å
Volume 203.9 Å³ per formula unit, formation energy -2.182 eV/atom

### YbFe6Al6
Space group Immm (No. 71), 26 atoms in the conventional cell
Cell: a = 4.978 Å, b = 8.508 Å, c = 8.613 Å
Yb ×2 at 0.5000 0.5000 0.5000; neighbours 8 Al at 2.86–2.98 Å, 12 Fe at 3.22–3.27 Å
Al ×4 at 0.0000 0.0000 0.3454; neighbours 6 Fe at 2.58 Å, 3 Al at 2.66–2.83 Å, 1 Yb at 2.98 Å
Al ×4 at 0.5000 0.1643 0.5000; neighbours 6 Fe at 2.59–2.62 Å, 3 Al at 2.80–3.01 Å, 1 Yb at 2.86 Å
Al ×4 at 0.5000 0.0000 0.8100; neighbours 6 Fe at 2.52–2.62 Å, 4 Al at 2.83–3.01 Å, 2 Yb at 2.98 Å
Fe ×8 at 0.2500 0.7500 0.7500; neighbours 4 Fe at 2.49 Å, 6 Al at 2.52–2.60 Å, 2 Yb at 3.27 Å
Fe ×4 at 0.0000 0.7398 0.5000; neighbours 4 Fe at 2.49 Å, 6 Al at 2.58–2.62 Å, 2 Yb at 3.22 Å
Volume 182.4 Å³ per formula unit, formation energy -0.291 eV/atom